SrO with oxides of group 13 (calculated, machine-learned potential, ±19 kJ/mol)

| element | reaction | energy per formula unit of product (kJ/mol) |
| --- | --- | --- |
| B | 2 B2O3 + SrO -> SrB4O7 | −257 |
| Al | 2 Al2O3 + SrO -> SrAl4O7 | −63 |
| Ga | 2 Ga2O3 + SrO -> SrGa4O7 | −73 |